## Relaxed crystal structures (calculated, ±0.7 kcal/mol per atom)

### K3Bi5As6O24
Space group C2/c (No. 15), 152 atoms in the conventional cell
Cell: a = 18.066 Å, b = 7.147 Å, c = 19.111 Å, β = 115.33 °
K ×4 at 0.0000 0.2982 0.7500
K ×8 at 0.0739 0.3918 0.5842
Bi ×8 at 0.2186 0.6030 0.7991
Bi ×8 at 0.8644 0.0968 0.5257
Bi ×4 at 0.0000 0.8371 0.7500
As ×8 at 0.8707 0.4225 0.0861
As ×8 at 0.2854 0.6240 0.6531
As ×8 at 0.4304 0.4029 0.8843
O ×8 at 0.0791 0.6161 0.8151
O ×8 at 0.1076 0.7316 0.9663
O ×8 at 0.7264 0.9228 0.4227
O ×8 at 0.0824 0.2574 0.1850
O ×8 at 0.0897 0.3646 0.9158
O ×8 at 0.7306 0.8258 0.0596
O ×8 at 0.6818 0.1881 0.2859
O ×8 at 0.9472 0.2027 0.4681
O ×8 at 0.8697 0.9830 0.1568
O ×8 at 0.1532 0.0367 0.6325
O ×8 at 0.7332 0.0134 0.1883
O ×8 at 0.0006 0.0513 0.8805
Volume 557.6 Å³ per formula unit, formation energy -1390 kcal/mol

### K3BiAs6Se12
Space group P-3 (No. 147), 22 atoms in the conventional cell
Cell: a = 9.696 Å, c = 7.600 Å
K ×1 at 0.0000 0.0000 0.5000
K ×2 at 0.3333 0.6667 0.3318
Bi ×1 at 0.0000 0.0000 0.0000
As ×6 at 0.2999 0.8442 0.8689
Se ×6 at 0.2787 0.0650 0.7814
Se ×6 at 0.5348 0.9046 0.6932
Volume 618.8 Å³ per formula unit, formation energy -241 kcal/mol

### LiPb2Bi2As2O10
Space group P1 (No. 1), 17 atoms in the conventional cell
Cell: a = 5.790 Å, b = 7.321 Å, c = 7.336 Å, α = 68.36 °, β = 84.08 °, γ = 67.91 °
Li ×1 at 0.1724 0.6829 0.5694
Bi ×1 at 0.9443 0.0571 0.2103
Bi ×1 at 0.0498 0.0380 0.7445
As ×1 at 0.6894 0.6415 0.6315
As ×1 at 0.2955 0.3516 0.3728
Pb ×1 at 0.4089 0.2762 0.9000
Pb ×1 at 0.6492 0.6777 0.1260
O ×1 at 0.2878 0.5858 0.3634
O ×1 at 0.3979 0.7167 0.7156
O ×1 at 0.7712 0.3729 0.7029
O ×1 at 0.6798 0.7656 0.3868
O ×1 at 0.0321 0.3534 0.2942
O ×1 at 0.8977 0.6880 0.7322
O ×1 at 0.2498 0.9939 0.9891
O ×1 at 0.7758 0.9874 0.9969
O ×1 at 0.3523 0.1829 0.6109
O ×1 at 0.5246 0.2674 0.2274
Volume 267.6 Å³ per formula unit, formation energy -540 kcal/mol

### LiPb2Bi2As2O10
Space group P1 (No. 1), 17 atoms in the conventional cell
Cell: a = 6.198 Å, b = 7.099 Å, c = 7.288 Å, α = 105.11 °, β = 107.04 °, γ = 105.08 °
Li ×1 at 0.3646 0.0633 0.7237
Bi ×1 at 0.1024 0.0776 0.2898
Bi ×1 at 0.8740 0.9349 0.7456
As ×1 at 0.7495 0.3491 0.6534
As ×1 at 0.2814 0.6394 0.3561
Pb ×1 at 0.3274 0.7116 0.9146
Pb ×1 at 0.6426 0.3373 0.1529
O ×1 at 0.0786 0.4181 0.3397
O ×1 at 0.9549 0.2796 0.8058
O ×1 at 0.9087 0.6009 0.7017
O ×1 at 0.6556 0.1971 0.4025
O ×1 at 0.5165 0.5991 0.3067
O ×1 at 0.5043 0.3198 0.7123
O ×1 at 0.7901 0.9727 0.0086
O ×1 at 0.2503 0.0139 0.9261
O ×1 at 0.3850 0.8136 0.5986
O ×1 at 0.1432 0.7368 0.1859
Volume 275.6 Å³ per formula unit, formation energy -537 kcal/mol

### LiPb2Bi2As2O10
Space group P1 (No. 1), 17 atoms in the conventional cell
Cell: a = 5.964 Å, b = 7.173 Å, c = 7.287 Å, α = 110.85 °, β = 92.85 °, γ = 109.68 °
Li ×1 at 0.3556 0.0321 0.5341
Bi ×1 at 0.9122 0.9761 0.7382
Bi ×1 at 0.9313 0.9199 0.1842
As ×1 at 0.3366 0.6558 0.3456
As ×1 at 0.7069 0.3658 0.6642
Pb ×1 at 0.5625 0.2802 0.1383
Pb ×1 at 0.3154 0.6666 0.8399
O ×1 at 0.8324 0.6238 0.6941
O ×1 at 0.4674 0.6832 0.1516
O ×1 at 0.2672 0.4076 0.3349
O ×1 at 0.5323 0.8436 0.5666
O ×1 at 0.9228 0.3213 0.7852
O ×1 at 0.1142 0.7532 0.3693
O ×1 at 0.7236 0.9906 0.9703
O ×1 at 0.2115 0.9854 0.0013
O ×1 at 0.6167 0.1903 0.4216
O ×1 at 0.4533 0.3043 0.7605
Volume 269.2 Å³ per formula unit, formation energy -531 kcal/mol

### LiPb2Bi2As2O10
Space group P1 (No. 1), 17 atoms in the conventional cell
Cell: a = 5.729 Å, b = 7.108 Å, c = 7.708 Å, α = 115.65 °, β = 110.25 °, γ = 91.85 °
Li ×1 at 0.1619 0.8964 0.3337
Bi ×1 at 0.8893 0.6839 0.8654
Bi ×1 at 0.0457 0.2477 0.0483
As ×1 at 0.3371 0.3794 0.6640
As ×1 at 0.6693 0.6460 0.3447
Pb ×1 at 0.6516 0.0989 0.2973
Pb ×1 at 0.3528 0.9427 0.7455
O ×1 at 0.8874 0.6931 0.5866
O ×1 at 0.1565 0.4365 0.8031
O ×1 at 0.1670 0.1860 0.4167
O ×1 at 0.4473 0.6031 0.6588
O ×1 at 0.4499 0.7927 0.3697
O ×1 at 0.6081 0.3111 0.7701
O ×1 at 0.2371 0.9652 0.0179
O ×1 at 0.7425 0.9960 0.9922
O ×1 at 0.5411 0.3827 0.2007
O ×1 at 0.8380 0.7388 0.2464
Volume 259.3 Å³ per formula unit, formation energy -540 kcal/mol